Crystal structures (calculated, machine-learned potential, ±0.7 kcal/mol per atom)

Sm4FeS7
Space group P1 (No. 1), 24 atoms in the conventional cell
Cell: a = 6.719 Å, b = 9.470 Å, c = 9.491 Å, α = 118.00 °, β = 90.12 °, γ = 90.19 °
Sm ×1 at 0.7111 0.1607 0.3846; neighbours 7 S at 2.71–3.04 Å
Sm ×1 at 0.7615 0.1853 0.8165; neighbours 8 S at 2.62–3.62 Å
Sm ×1 at 0.7105 0.6158 0.8384; neighbours 7 S at 2.71–3.06 Å
Sm ×1 at 0.2104 0.8389 0.6150; neighbours 7 S at 2.71–3.06 Å
Sm ×1 at 0.2614 0.8128 0.1815; neighbours 8 S at 2.62–3.66 Å
Sm ×1 at 0.2105 0.3839 0.1617; neighbours 7 S at 2.72–3.06 Å
Sm ×1 at 0.1843 0.3762 0.6316; neighbours 7 S at 2.60–3.48 Å
Sm ×1 at 0.6841 0.6289 0.3736; neighbours 7 S at 2.60–3.44 Å
Fe ×1 at 0.5587 0.0027 0.9974; neighbours 6 S at 2.43–2.68 Å
Fe ×1 at 0.0589 0.9970 0.0018; neighbours 6 S at 2.43–2.68 Å
S ×1 at 0.3228 0.1258 0.2386; neighbours 2 Fe at 2.58–2.66 Å, 4 Sm at 2.78–3.48 Å
S ×1 at 0.3281 0.1178 0.8822; neighbours 2 Fe at 2.43–2.66 Å, 3 Sm at 2.78–3.11 Å
S ×1 at 0.3208 0.7572 0.8700; neighbours 2 Fe at 2.60–2.68 Å, 4 Sm at 2.78–3.36 Å
S ×1 at 0.8202 0.8723 0.7588; neighbours 2 Fe at 2.59–2.67 Å, 4 Sm at 2.78–3.40 Å
S ×1 at 0.8297 0.8818 0.1176; neighbours 2 Fe at 2.43–2.68 Å, 3 Sm at 2.78–3.10 Å
S ×1 at 0.8219 0.2401 0.1279; neighbours 2 Fe at 2.59–2.66 Å, 4 Sm at 2.78–3.44 Å
S ×1 at 0.8757 0.4727 0.5285; neighbours 4 Sm at 2.63–2.84 Å
S ×1 at 0.0057 0.0885 0.5472; neighbours 5 Sm at 2.73–3.66 Å
S ×1 at 0.0055 0.4573 0.9159; neighbours 5 Sm at 2.72–3.55 Å
S ×1 at 0.3754 0.5278 0.4719; neighbours 4 Sm at 2.63–2.84 Å
S ×1 at 0.5046 0.9136 0.4540; neighbours 5 Sm at 2.72–3.62 Å
S ×1 at 0.5063 0.5440 0.0863; neighbours 5 Sm at 2.73–3.60 Å
S ×1 at 0.5488 0.3184 0.6800; neighbours 4 Sm at 2.60–2.71 Å
S ×1 at 0.0489 0.6804 0.3189; neighbours 4 Sm at 2.60–2.72 Å
Volume 266.6 Å³ per formula unit, formation energy −543 kcal/mol

Fe3Sn2S8
Space group Imm2 (No. 44), 26 atoms in the conventional cell
Cell: a = 6.878 Å, b = 7.262 Å, c = 10.046 Å
Fe ×4 at 0.2388 0.5000 0.8707; neighbours 6 S at 2.29–2.40 Å
Fe ×2 at 0.0000 0.5000 0.2582; neighbours 4 S at 2.31–2.36 Å
Sn ×4 at 0.5000 0.7613 0.1281; neighbours 6 S at 2.50–2.58 Å
S ×4 at 0.2483 0.5000 0.1036; neighbours 2 Fe at 2.31–2.34 Å, 2 Sn at 2.58 Å
S ×4 at 0.5000 0.7190 0.8760; neighbours 3 Fe at 2.36–2.40 Å, 1 Sn at 2.55 Å
S ×4 at 0.0000 0.2804 0.8761; neighbours 2 Fe at 2.29 Å, 1 Sn at 2.50 Å
S ×4 at 0.2621 0.5000 0.6415; neighbours 1 Fe at 2.31 Å, 2 Sn at 2.50 Å
Volume 250.9 Å³ per formula unit, formation energy −131 kcal/mol

SrFe2S4
Space group I422 (No. 97), 14 atoms in the conventional cell
Cell: a = 7.451 Å, c = 5.623 Å
Sr ×2 at 0.5000 0.5000 0.5000; neighbours 8 S at 3.11 Å
Fe ×4 at 0.5000 0.0000 0.5000; neighbours 4 S at 2.25 Å
S ×8 at 0.6665 0.8335 0.7500; neighbours 2 Fe at 2.25 Å, 2 Sr at 3.11 Å
Volume 156.1 Å³ per formula unit, formation energy −165 kcal/mol

SrFe2S4
Space group Pban (No. 50), 56 atoms in the conventional cell, origin choice 2
Cell: a = 10.526 Å, b = 21.051 Å, c = 5.653 Å
Sr ×4 at 0.2500 0.9998 0.0000; neighbours 8 S at 3.10–3.12 Å
Sr ×2 at 0.7500 0.2500 0.0000; neighbours 8 S at 3.10–3.12 Å
Sr ×2 at 0.2500 0.2500 0.5000; neighbours 8 S at 3.11 Å
Fe ×8 at 0.0029 0.1264 1.0000; neighbours 4 S at 2.24–2.26 Å
Fe ×8 at 0.4969 0.8765 0.5000; neighbours 4 S at 2.25 Å
S ×8 at 0.8335 0.1252 0.7555; neighbours 2 Fe at 2.25 Å, 2 Sr at 3.10 Å
S ×8 at 0.6663 0.8753 0.7456; neighbours 2 Fe at 2.24–2.26 Å, 2 Sr at 3.11–3.12 Å
S ×8 at 0.0005 0.7918 0.7458; neighbours 2 Fe at 2.24–2.26 Å, 2 Sr at 3.11 Å
S ×8 at 0.9997 0.9583 0.7554; neighbours 2 Fe at 2.25 Å, 2 Sr at 3.10 Å
Volume 156.6 Å³ per formula unit, formation energy −166 kcal/mol

FeTa2S4
Space group P-3m1 (No. 164), 7 atoms in the conventional cell
Cell: a = 3.302 Å, c = 12.217 Å
Ta ×2 at 0.0000 0.0000 0.2434; neighbours 6 S at 2.45–2.50 Å
Fe ×1 at 0.0000 0.0000 0.5000; neighbours 6 S at 2.44 Å
S ×2 at 0.3333 0.6667 0.3753; neighbours 3 Fe at 2.44 Å, 3 Ta at 2.50 Å
S ×2 at 0.6667 0.3333 0.8830; neighbours 3 Ta at 2.45 Å
Volume 115.4 Å³ per formula unit, formation energy −166 kcal/mol

FeTa4S8
Space group P6_3/mmc (No. 194), 26 atoms in the conventional cell
Cell: a = 6.617 Å, c = 12.162 Å
Ta ×6 at 0.9874 0.4937 0.2500; neighbours 6 S at 2.44–2.48 Å
Ta ×2 at 0.0000 0.0000 0.7500; neighbours 6 S at 2.48 Å
Fe ×2 at 0.0000 0.0000 0.0000; neighbours 6 S at 2.44 Å
S ×12 at 0.8311 0.6623 0.6225; neighbours 1 Fe at 2.44 Å, 3 Ta at 2.48 Å
S ×4 at 0.3333 0.6667 0.8822; neighbours 3 Ta at 2.44 Å
Volume 230.6 Å³ per formula unit, formation energy −354 kcal/mol

Fe4Te3S
Space group Amm2 (No. 38), 16 atoms in the conventional cell
Cell: a = 3.716 Å, b = 7.449 Å, c = 12.407 Å
Fe ×4 at 0.5000 0.2552 0.1197; neighbours 1 S at 2.27 Å, 3 Te at 2.58 Å, 4 Fe at 2.60–2.66 Å
Fe ×2 at 0.0000 0.5000 0.1172; neighbours 4 Te at 2.59 Å, 4 Fe at 2.60 Å
Fe ×2 at 0.0000 0.0000 0.1233; neighbours 2 S at 2.26 Å, 2 Te at 2.57 Å, 4 Fe at 2.66 Å
Te ×2 at 0.5000 0.5000 0.9720; neighbours 4 Fe at 2.59 Å
Te ×4 at 0.0000 0.7531 0.7644; neighbours 4 Fe at 2.57–2.59 Å
S ×2 at 0.5000 0.0000 0.0193; neighbours 4 Fe at 2.26 Å
Volume 171.7 Å³ per formula unit, formation energy −27 kcal/mol

Fe4Te3S
Space group P4mm (No. 99), 8 atoms in the conventional cell
Cell: a = 3.697 Å, c = 12.164 Å
Fe ×2 at 0.5000 0.0000 0.0077; neighbours 4 Te at 2.59 Å, 4 Fe at 2.61 Å
Fe ×2 at 0.5000 0.0000 0.4822; neighbours 2 S at 2.24 Å, 2 Te at 2.55 Å, 4 Fe at 2.61 Å
Te ×1 at 0.5000 0.5000 0.8578; neighbours 4 Fe at 2.60 Å
Te ×1 at 0.0000 0.0000 0.1572; neighbours 4 Fe at 2.59 Å
Te ×1 at 0.0000 0.0000 0.6271; neighbours 4 Fe at 2.55 Å
S ×1 at 0.5000 0.5000 0.3781; neighbours 4 Fe at 2.24 Å
Volume 166.3 Å³ per formula unit, formation energy −29 kcal/mol